# Relaxed crystal structures (computed, ±0.05 eV/atom)

### La2ZrSe5
Space group Pnma (No. 62), 32 atoms in the conventional cell
Cell: a = 11.867 Å, b = 8.552 Å, c = 7.669 Å
La ×8; neighbours 9 Se at 3.00–3.52 Å
Zr ×4; neighbours 7 Se at 2.68–2.85 Å
Se ×8; neighbours 2 Zr at 2.68–2.85 Å, 3 La at 3.17–3.52 Å
Se ×4; neighbours 1 Zr at 2.73 Å, 4 La at 3.09–3.14 Å
Se ×4; neighbours 1 Zr at 2.82 Å, 4 La at 3.00–3.04 Å
Se ×4; neighbours 1 Zr at 2.69 Å, 4 La at 3.06 Å
Volume 194.6 Å³ per formula unit, formation energy -2.063 eV/atom

### La5Si3
Space group P6_3/mcm (No. 193), 16 atoms in the conventional cell
Cell: a = 8.927 Å, c = 6.826 Å
La ×4; neighbours 6 Si at 3.24 Å, 11 La at 3.41–5.15 Å
La ×6; neighbours 5 Si at 3.07–3.65 Å, 10 La at 3.82–4.07 Å
Si ×6; neighbours 9 La at 3.07–3.65 Å
Volume 235.6 Å³ per formula unit, formation energy -0.595 eV/atom